# Crystal structures (computed, ±1.2 kcal/mol per atom)

KU2B10O24
Space group C2/c (No. 15), 148 atoms in the conventional cell
Cell: a = 6.464 Å, b = 11.154 Å, c = 24.479 Å, β = 96.21 °
K ×4 at 0.5000 0.2884 0.7500; neighbours 12 O at 2.63–3.54 Å
U ×8 at 0.6266 0.6857 0.5925; neighbours 8 O at 1.76–2.67 Å
B ×8 at 0.6347 0.3534 0.5946; neighbours 3 O at 1.36 Å
B ×8 at 0.7354 0.0299 0.7030; neighbours 3 O at 1.35–1.39 Å
B ×8 at 0.5996 0.1366 0.6227; neighbours 4 O at 1.44–1.49 Å
B ×8 at 0.4732 0.9455 0.5737; neighbours 4 O at 1.42–1.61 Å
B ×8 at 0.8378 0.9773 0.6143; neighbours 4 O at 1.46 Å
O ×8 at 0.5918 0.6722 0.5203; neighbours 1 U at 1.76 Å
O ×8 at 0.6550 0.7017 0.6647; neighbours 1 U at 1.77 Å, 1 K at 3.04 Å
O ×8 at 0.6795 0.9001 0.5846; neighbours 2 B at 1.42–1.47 Å, 1 U at 2.43 Å
O ×8 at 0.4307 0.9631 0.5082; neighbours 1 O at 1.31 Å, 1 B at 1.61 Å
O ×8 at 0.7912 0.1033 0.6015; neighbours 2 B at 1.44–1.46 Å, 1 U at 2.39 Å
O ×8 at 0.1575 0.9546 0.8267; neighbours 2 B at 1.35–1.46 Å, 1 K at 2.75 Å
O ×8 at 0.5233 0.2553 0.6070; neighbours 2 B at 1.36–1.45 Å, 1 U at 2.67 Å, 1 K at 3.54 Å
O ×8 at 0.0434 0.9630 0.5959; neighbours 2 B at 1.36–1.46 Å, 1 U at 2.54 Å
O ×8 at 0.3366 0.8450 0.5824; neighbours 2 B at 1.37–1.46 Å, 1 U at 2.58 Å
O ×8 at 0.4289 0.0560 0.5985; neighbours 2 B at 1.42–1.49 Å, 1 U at 2.42 Å
O ×8 at 0.6222 0.1253 0.6828; neighbours 2 B at 1.35–1.47 Å, 1 K at 2.63 Å
O ×8 at 0.7451 0.0038 0.7586; neighbours 1 B at 1.39 Å, 2 K at 2.93–3.54 Å
Volume 438.6 Å³ per formula unit, formation energy -2172 kcal/mol

K2Mn3H10S4O21
Space group P2_1/c (No. 14), 160 atoms in the conventional cell
Cell: a = 19.076 Å, b = 9.646 Å, c = 9.762 Å, β = 101.68 °
K ×4 at 0.2406 0.0091 0.7260; neighbours 11 O at 2.63–3.38 Å
K ×4 at 0.6181 0.8574 0.8572; neighbours 11 O at 2.74–3.52 Å
Mn ×4 at 0.1789 0.6573 0.8230; neighbours 6 O at 2.13–2.23 Å
Mn ×4 at 0.5565 0.2158 0.9397; neighbours 6 O at 2.14–2.23 Å
Mn ×4 at 0.8379 0.8573 0.9420; neighbours 6 O at 2.13–2.27 Å
H ×4 at 0.0799 0.5153 0.9478; neighbours 1 O at 0.97 Å
H ×4 at 0.3488 0.5801 0.9456; neighbours 1 O at 0.97 Å
H ×4 at 0.4189 0.3377 0.9654; neighbours 1 O at 0.97 Å
H ×4 at 0.5203 0.6402 0.9020; neighbours 1 O at 0.97 Å
H ×4 at 0.3732 0.6514 0.8228; neighbours 1 O at 0.97 Å
H ×4 at 0.0694 0.4882 0.7086; neighbours 1 O at 0.99 Å
H ×4 at 0.8890 0.3696 0.9465; neighbours 1 O at 0.97 Å
H ×4 at 0.0859 0.1755 0.6775; neighbours 1 O at 0.97 Å
H ×4 at 0.0853 0.5809 0.5866; neighbours 1 O at 0.99 Å
H ×4 at 0.9709 0.7541 0.9299; neighbours 1 O at 0.98 Å
S ×4 at 0.0649 0.9239 0.8131; neighbours 4 O at 1.46–1.49 Å
S ×4 at 0.2549 0.3444 0.8889; neighbours 4 O at 1.46–1.48 Å
S ×4 at 0.7311 0.1413 0.9364; neighbours 4 O at 1.47 Å
S ×4 at 0.4344 0.9781 0.7827; neighbours 4 O at 1.45–1.49 Å
O ×4 at 0.1214 0.5741 0.9776; neighbours 2 H at 0.97 Å, 1 Mn at 2.19 Å, 1 K at 3.08 Å
O ×4 at 0.0492 0.8537 0.9377; neighbours 1 S at 1.47 Å
O ×4 at 0.2355 0.2981 0.0207; neighbours 1 S at 1.48 Å, 1 Mn at 2.13 Å, 2 K at 2.72–3.18 Å
O ×4 at 0.2586 0.7997 0.9222; neighbours 1 S at 1.47 Å, 1 Mn at 2.13 Å, 1 K at 2.76 Å
O ×4 at 0.0013 0.4546 0.7865; neighbours 1 S at 1.46 Å
O ×4 at 0.1049 0.0544 0.8562; neighbours 1 S at 1.49 Å, 1 Mn at 2.22 Å, 1 K at 3.14 Å
O ×4 at 0.2558 0.4978 0.8869; neighbours 1 S at 1.48 Å, 1 Mn at 2.13 Å, 1 K at 3.38 Å
O ×4 at 0.5342 0.6939 0.9875; neighbours 2 H at 0.97 Å, 1 Mn at 2.18 Å, 1 K at 2.74 Å
O ×4 at 0.3897 0.6257 0.9203; neighbours 2 H at 0.97 Å, 1 Mn at 2.17 Å
O ×4 at 0.4176 0.9626 0.9235; neighbours 1 S at 1.48 Å, 1 Mn at 2.17 Å, 1 K at 2.94 Å
O ×4 at 0.3255 0.2919 0.8791; neighbours 1 S at 1.46 Å, 3 K at 2.81–3.36 Å
O ×4 at 0.1103 0.8326 0.7452; neighbours 1 S at 1.48 Å, 1 Mn at 2.18 Å, 1 K at 3.05 Å
O ×4 at 0.2001 0.2912 0.7721; neighbours 1 S at 1.47 Å, 1 Mn at 2.16 Å, 1 K at 2.89 Å
O ×4 at 0.7491 0.9924 0.9473; neighbours 1 S at 1.48 Å, 1 Mn at 2.15 Å, 2 K at 2.80–3.16 Å
O ×4 at 0.1090 0.5233 0.6669; neighbours 2 H at 0.99 Å, 2 Mn at 2.23–2.27 Å
O ×4 at 0.6554 0.1545 0.8657; neighbours 1 S at 1.47 Å, 1 Mn at 2.23 Å, 1 K at 2.95 Å
O ×4 at 0.4929 0.0814 0.7882; neighbours 1 S at 1.49 Å, 1 Mn at 2.15 Å, 2 K at 3.19–3.52 Å
O ×4 at 0.9229 0.7144 0.9162; neighbours 2 H at 0.97 Å, 1 Mn at 2.18 Å
O ×4 at 0.6280 0.5242 0.8186; neighbours 1 S at 1.45 Å, 2 K at 2.63–3.25 Å
O ×4 at 0.2225 0.7155 0.6420; neighbours 1 S at 1.47 Å, 1 Mn at 2.17 Å, 1 K at 2.95 Å
O ×4 at 0.4617 0.8442 0.7425; neighbours 1 S at 1.48 Å, 1 Mn at 2.14 Å, 1 K at 2.97 Å
Volume 439.7 Å³ per formula unit, formation energy -1530 kcal/mol

KLaInSbO6
Space group F-43m (No. 216), 40 atoms in the conventional cell
Cell: a = 8.073 Å
K ×4 at 0.0000 0.0000 0.5000; neighbours 12 O at 2.86 Å
La ×4 at 0.0000 0.0000 0.0000; neighbours 12 O at 2.86 Å
In ×4 at 0.2500 0.2500 0.7500; neighbours 6 O at 2.09 Å
Sb ×4 at 0.2500 0.7500 0.7500; neighbours 6 O at 1.95 Å
O ×24 at 0.5089 0.2500 0.7500; neighbours 1 Sb at 1.95 Å, 1 In at 2.09 Å, 2 K at 2.86 Å, 2 La at 2.86 Å
Volume 131.5 Å³ per formula unit, formation energy -530 kcal/mol